Crystal structures (computed, machine-learned potential, ±3 kJ/mol per atom)

### CaCr2Si3O12
Space group I4_1/acd (No. 142), 144 atoms in the conventional cell, origin choice 2
Cell: a = 11.480 Å, c = 11.982 Å
Ca ×8 at 0.0000 0.7500 0.8750
Cr ×16 at 0.0000 0.0000 0.5000
Si ×16 at 0.2500 0.8688 0.5000
Si ×8 at 0.0000 0.2500 0.8750
O ×32 at 0.7031 0.7877 0.1009
O ×32 at 0.7092 0.6054 0.7881
O ×32 at 0.9016 0.7023 0.7110
Volume 197.4 Å³ per formula unit, formation energy -4214 kJ/mol
Same arrangement of atoms: MgCr2Si3O12, LiCr2P3O12

### CaCrSi2O6
Space group Pbca (No. 61), 80 atoms in the conventional cell
Cell: a = 5.398 Å, b = 18.940 Å, c = 9.546 Å
Ca ×8 at 0.1156 0.6232 0.1477
Cr ×8 at 0.8765 0.1265 0.9739
Si ×8 at 0.0715 0.2233 0.6695
Si ×8 at 0.2569 0.5196 0.8367
O ×8 at 0.4320 0.6856 0.5203
O ×8 at 0.8157 0.9322 0.0310
O ×8 at 0.2592 0.0653 0.3596
O ×8 at 0.4733 0.9624 0.2192
O ×8 at 0.4496 0.8069 0.6684
O ×8 at 0.6481 0.6926 0.7770
Volume 122.0 Å³ per formula unit, formation energy -2878 kJ/mol

### CaSmCr4O12
Space group P1 (No. 1), 18 atoms in the conventional cell
Cell: a = 5.940 Å, b = 5.976 Å, c = 6.627 Å, α = 88.91 °, β = 89.44 °, γ = 72.13 °
Ca ×1 at 0.4929 0.4391 0.9599
Sm ×1 at 0.9451 0.9853 0.4477
Cr ×1 at 0.4441 0.9460 0.7612
Cr ×1 at 0.4592 0.9383 0.2577
Cr ×1 at 0.9600 0.4824 0.2554
Cr ×1 at 0.0011 0.4442 0.7560
O ×1 at 0.2271 0.8375 0.7382
O ×1 at 0.8486 0.2533 0.7366
O ×1 at 0.7491 0.3449 0.2495
O ×1 at 0.3381 0.7307 0.2536
O ×1 at 0.2941 0.2792 0.7001
O ×1 at 0.6820 0.6967 0.8244
O ×1 at 0.7788 0.8129 0.2037
O ×1 at 0.1938 0.1831 0.3228
O ×1 at 0.4409 0.0743 0.0085
O ×1 at 0.5752 0.9655 0.5135
O ×1 at 0.0863 0.4961 0.0022
O ×1 at 0.9852 0.5924 0.5090
Volume 223.9 Å³ per formula unit, formation energy -3763 kJ/mol

### Sr4CaCr5O15
Space group P1 (No. 1), 25 atoms in the conventional cell
Cell: a = 5.360 Å, b = 5.362 Å, c = 11.360 Å, α = 103.49 °, β = 90.12 °, γ = 119.87 °
Sr ×1 at 0.4024 0.7993 0.1991
Sr ×1 at 0.8014 0.5992 0.4003
Sr ×1 at 0.1988 0.3994 0.5999
Sr ×1 at 0.5974 0.2003 0.8009
Ca ×1 at 0.9995 0.0023 0.9997
Cr ×1 at 0.2997 0.5994 0.9010
Cr ×1 at 0.5000 1.0000 0.5000
Cr ×1 at 0.8998 0.8001 0.7015
Cr ×1 at 0.6995 0.3977 0.0992
Cr ×1 at 0.1009 0.1993 0.2986
O ×1 at 0.5891 0.6801 0.8020
O ×1 at 0.7919 0.0984 0.3990
O ×1 at 0.2071 0.9099 0.6009
O ×1 at 0.9980 0.5388 0.9991
O ×1 at 0.4149 0.2883 0.1999
O ×1 at 0.4618 0.4749 0.0007
O ×1 at 0.6979 0.8990 0.6003
O ×1 at 0.1081 0.7122 0.8009
O ×1 at 0.9277 0.3076 0.1947
O ×1 at 0.2921 0.0923 0.4002
O ×1 at 0.0742 0.1894 0.8038
O ×1 at 0.2998 0.5912 0.3990
O ×1 at 0.7085 0.4085 0.6004
O ×1 at 0.5348 0.0115 0.0000
O ×1 at 0.8945 0.8009 0.1988
Volume 272.6 Å³ per formula unit, formation energy -6325 kJ/mol

### Sr2CaCrO6
Space group Fm-3m (No. 225), 40 atoms in the conventional cell
Cell: a = 8.037 Å
Sr ×8 at 0.7500 0.7500 0.2500
Ca ×4 at 0.0000 0.5000 0.5000
Cr ×4 at 0.0000 0.5000 0.0000
O ×24 at 0.2735 0.0000 0.0000
Volume 129.8 Å³ per formula unit, formation energy -2460 kJ/mol
Same arrangement of atoms: MgY2GeO6, K2NaAsBr6, Na2PrWO6, Rb2AgAlBr6

### Ca2CrTaO6
Space group P2_1/m (No. 11), 20 atoms in the conventional cell
Cell: a = 5.381 Å, b = 7.718 Å, c = 5.510 Å, β = 90.15 °
Ca ×2 at 0.9927 0.2500 0.4630
Ca ×2 at 0.5107 0.2500 0.9402
Ta ×2 at 0.0000 0.0000 0.0000
Cr ×2 at 0.5000 0.0000 0.5000
O ×2 at 0.9135 0.7500 0.9754
O ×2 at 0.4145 0.2500 0.5258
O ×4 at 0.2024 0.5442 0.2897
O ×4 at 0.7082 0.4573 0.2035
Volume 114.4 Å³ per formula unit, formation energy -3024 kJ/mol

### Ca2CrTaO6
Space group P2_1/c (No. 14), 20 atoms in the conventional cell
Cell: a = 5.392 Å, b = 5.498 Å, c = 9.365 Å, β = 124.94 °
Ca ×4 at 0.2612 0.4553 0.2513
Ta ×2 at 0.0000 0.0000 0.0000
Cr ×2 at 0.5000 0.0000 0.5000
O ×4 at 0.1673 0.0230 0.2499
O ×4 at 0.2499 0.7085 0.0442
O ×4 at 0.3356 0.2070 0.0420
Volume 113.8 Å³ per formula unit, formation energy -3052 kJ/mol

### Ca2CrWO6
Space group P2_1/c (No. 14), 20 atoms in the conventional cell
Cell: a = 5.356 Å, b = 5.474 Å, c = 9.313 Å, β = 124.99 °
Ca ×4 at 0.7388 0.9540 0.2490
Cr ×2 at 0.5000 0.0000 0.5000
W ×2 at 0.0000 0.0000 0.0000
O ×4 at 0.2464 0.7096 0.0419
O ×4 at 0.6670 0.7936 0.9598
O ×4 at 0.8308 0.5201 0.2515
Volume 111.9 Å³ per formula unit, formation energy -2679 kJ/mol